# Crystal structure (computed, ±5 kJ/mol per atom)

Na2HBO3
Space group Pnma (No. 62), 28 atoms in the conventional cell
Cell: a = 8.582 Å, b = 3.454 Å, c = 9.825 Å
Na ×4 at 0.0722 0.2500 0.8974; neighbours 7 O at 2.27–2.94 Å
Na ×4 at 0.3259 0.7500 0.0556; neighbours 6 O at 2.31–2.64 Å
B ×4 at 0.1361 0.2500 0.2615; neighbours 3 O at 1.35–1.44 Å
H ×4 at 0.9030 0.2500 0.2727; neighbours 1 O at 1.01 Å
O ×4 at 0.0068 0.7500 0.6616; neighbours 1 H at 1.01 Å, 1 B at 1.44 Å, 5 Na at 2.48–2.94 Å
O ×4 at 0.1279 0.2500 0.1237; neighbours 1 B at 1.35 Å, 5 Na at 2.27–2.51 Å
O ×4 at 0.2684 0.2500 0.3359; neighbours 1 B at 1.35 Å, 3 Na at 2.28–2.31 Å
Volume 72.8 Å³ per formula unit, formation energy -1437 kJ/mol

# Crystal structures (±0.05 eV/atom)

NaH4B5O10
Space group P2_1/c (No. 14), 80 atoms in the conventional cell
Cell: a = 8.589 Å, b = 8.022 Å, c = 12.945 Å, β = 106.97 °
Na ×4 at 0.0800 0.7658 0.7371
B ×4 at 0.2794 0.4087 0.8107
B ×4 at 0.4532 0.1857 0.8956
B ×4 at 0.2364 0.2815 0.9709
B ×4 at 0.2331 0.4359 0.1339
B ×4 at 0.0399 0.2186 0.0731
H ×4 at 0.3858 0.6111 0.2005
H ×4 at 0.8952 0.0240 0.0565
H ×4 at 0.3172 0.5515 0.6949
H ×4 at 0.5995 0.9951 0.9486
O ×4 at 0.4206 0.3165 0.8223
O ×4 at 0.3627 0.1612 0.9640
O ×4 at 0.1758 0.3707 0.8682
O ×4 at 0.1004 0.1852 0.9894
O ×4 at 0.3043 0.3991 0.0574
O ×4 at 0.0998 0.3473 0.1445
O ×4 at 0.2847 0.5632 0.2063
O ×4 at 0.9184 0.1298 0.0948
O ×4 at 0.2412 0.5352 0.7377
O ×4 at 0.5806 0.0858 0.8950
Volume 213.3 Å³ per formula unit, formation energy -2.235 eV/atom

Na2H8B4O11
Space group P2_1/c (No. 14), 100 atoms in the conventional cell
Cell: a = 6.983 Å, b = 9.115 Å, c = 15.520 Å, β = 109.05 °
Na ×4 at 0.3210 0.4637 0.8105
Na ×4 at 0.1876 0.3684 0.5696
B ×4 at 0.5521 0.1692 0.9225
B ×4 at 0.5530 0.2319 0.7685
B ×4 at 0.5734 0.4799 0.6990
B ×4 at 0.8698 0.3128 0.7420
H ×4 at 0.2656 0.1045 0.6358
H ×4 at 0.1110 0.1890 0.7519
H ×4 at 0.9408 0.1202 0.8690
H ×4 at 0.5608 0.3754 0.5465
H ×4 at 0.1150 0.0152 0.8773
H ×4 at 0.7038 0.1206 0.5444
H ×4 at 0.2248 0.4734 0.9860
H ×4 at 0.0373 0.0840 0.5782
O ×4 at 0.5142 0.0252 0.8985
O ×4 at 0.4397 0.0976 0.7404
O ×4 at 0.7679 0.2044 0.7689
O ×4 at 0.4642 0.3495 0.7072
O ×4 at 0.7920 0.4480 0.7146
O ×4 at 0.0654 0.2895 0.7416
O ×4 at 0.5826 0.2915 0.5117
O ×4 at 0.7781 0.0306 0.5678
O ×4 at 0.5641 0.2736 0.8629
O ×4 at 0.0375 0.0574 0.9133
O ×4 at 0.1662 0.1189 0.5745
Volume 233.4 Å³ per formula unit, formation energy -1.935 eV/atom

Na3H4B3O8
Space group Cc (No. 9), 72 atoms in the conventional cell
Cell: a = 12.764 Å, b = 7.676 Å, c = 6.944 Å, β = 98.33 °
Na ×4 at 0.0757 0.9081 0.0414
Na ×4 at 0.3291 0.5900 0.1520
Na ×4 at 0.9848 0.4855 0.1216
B ×4 at 0.1835 0.2813 0.2541
B ×4 at 0.7729 0.5132 0.8095
B ×4 at 0.8830 0.2388 0.8106
H ×4 at 0.8683 0.2488 0.5129
H ×4 at 0.1324 0.4571 0.4348
H ×4 at 0.0308 0.2262 0.9763
H ×4 at 0.1916 0.2764 0.9580
O ×4 at 0.9218 0.2123 0.6217
O ×4 at 0.1040 0.3517 0.3685
O ×4 at 0.9622 0.1675 0.9649
O ×4 at 0.1475 0.3330 0.0477
O ×4 at 0.2859 0.3532 0.3255
O ×4 at 0.6815 0.5885 0.2701
O ×4 at 0.8707 0.4291 0.8394
O ×4 at 0.7675 0.6866 0.8179
Volume 168.3 Å³ per formula unit, formation energy -2.098 eV/atom

NaH8BO2
Space group Pbca (No. 61), 96 atoms in the conventional cell
Cell: a = 6.795 Å, b = 11.839 Å, c = 10.187 Å
Na ×8 at 0.4539 0.4899 0.8277
B ×8 at 0.6022 0.3511 0.6138
H ×8 at 0.7733 0.3204 0.6101
H ×8 at 0.5198 0.3195 0.5128
H ×8 at 0.3966 0.8209 0.4942
H ×8 at 0.5190 0.1911 0.2075
H ×8 at 0.7144 0.6086 0.4766
H ×8 at 0.5925 0.0461 0.1171
H ×8 at 0.7362 0.8192 0.2649
H ×8 at 0.8050 0.8749 0.3920
O ×8 at 0.7484 0.6080 0.8070
O ×8 at 0.3551 0.6021 0.0108
Volume 102.4 Å³ per formula unit, formation energy -0.746 eV/atom

NaH8B5O13
Space group C2/c (No. 15), 216 atoms in the conventional cell
Cell: a = 11.763 Å, b = 15.340 Å, c = 13.354 Å, β = 106.05 °
Na ×4 at 0.0000 0.0813 0.2500
Na ×4 at 0.0000 0.3384 0.7500
B ×8 at 0.2245 0.5974 0.8138
B ×8 at 0.2944 0.5858 0.0015
B ×8 at 0.1391 0.6832 0.9338
B ×8 at 0.2498 0.6187 0.6375
B ×8 at 0.1072 0.5200 0.6611
H ×8 at 0.0009 0.7646 0.8927
H ×8 at 0.8783 0.1835 0.6002
H ×8 at 0.8691 0.2399 0.2444
H ×8 at 0.3194 0.6753 0.3132
H ×8 at 0.8042 0.4235 0.6566
H ×8 at 0.7717 0.3528 0.5707
H ×8 at 0.0379 0.2404 0.5769
H ×8 at 0.0825 0.1887 0.6804
O ×8 at 0.3086 0.5650 0.9088
O ×8 at 0.1510 0.6684 0.8372
O ×8 at 0.2896 0.6300 0.7425
O ×8 at 0.1471 0.5247 0.7656
O ×8 at 0.3690 0.5497 0.0920
O ×8 at 0.2112 0.6409 0.0199
O ×8 at 0.0600 0.7407 0.9535
O ×8 at 0.3018 0.6552 0.5691
O ×8 at 0.1509 0.5677 0.5941
O ×8 at 0.0166 0.4612 0.6227
O ×8 at 0.8910 0.1910 0.2928
O ×8 at 0.7980 0.3608 0.6461
O ×8 at 0.0191 0.2267 0.6418
Volume 289.5 Å³ per formula unit, formation energy -1.772 eV/atom

NaVH3BP2O10
Space group Cc (No. 9), 72 atoms in the conventional cell
Cell: a = 10.315 Å, b = 8.184 Å, c = 9.147 Å, β = 116.25 °
Na ×4 at 0.0050 0.3628 0.7615
V ×4 at 0.2487 0.7472 0.9993
B ×4 at 0.9975 0.0256 0.2486
P ×4 at 0.7763 0.4345 0.3181
P ×4 at 0.2174 0.4295 0.1754
H ×4 at 0.0155 0.1800 0.0799
H ×4 at 0.9860 0.1692 0.4264
H ×4 at 0.7650 0.2599 0.4919
O ×4 at 0.9406 0.1260 0.1009
O ×4 at 0.0593 0.1232 0.3992
O ×4 at 0.8276 0.3978 0.1907
O ×4 at 0.1736 0.4006 0.3124
O ×4 at 0.6108 0.4162 0.2491
O ×4 at 0.3857 0.4165 0.2464
O ×4 at 0.1702 0.6032 0.1140
O ×4 at 0.8272 0.6032 0.3863
O ×4 at 0.8404 0.3021 0.4565
O ×4 at 0.1537 0.3002 0.0435
Volume 173.1 Å³ per formula unit, formation energy -2.272 eV/atom

RbNaH4B4O13
Space group P2_1/c (No. 14), 92 atoms in the conventional cell
Cell: a = 7.062 Å, b = 11.128 Å, c = 14.917 Å, β = 92.47 °
Rb ×4 at 0.5483 0.5642 0.1171
Na ×4 at 0.4458 0.6577 0.3213
B ×4 at 0.1337 0.6154 0.9203
B ×4 at 0.8521 0.8057 0.7911
B ×4 at 0.8713 0.5888 0.8030
B ×4 at 0.1504 0.6962 0.7693
H ×4 at 0.1671 0.5759 0.2344
H ×4 at 0.1440 0.5366 0.0399
H ×4 at 0.2535 0.7756 0.1503
H ×4 at 0.8288 0.9820 0.7828
O ×4 at 0.0278 0.5992 0.7432
O ×4 at 0.0394 0.8099 0.7748
O ×4 at 0.2412 0.6758 0.8609
O ×4 at 0.9587 0.5710 0.8981
O ×4 at 0.7584 0.7012 0.8053
O ×4 at 0.7484 0.4900 0.7802
O ×4 at 0.2197 0.5910 0.0033
O ×4 at 0.3064 0.7162 0.7104
O ×4 at 0.7470 0.9106 0.7910
O ×4 at 0.5759 0.7142 0.9412
O ×4 at 0.0325 0.5485 0.4909
O ×4 at 0.6749 0.6533 0.5986
O ×4 at 0.5874 0.5619 0.5847
Volume 292.8 Å³ per formula unit, formation energy -1.668 eV/atom

NaZn2B5H20
Space group P2_1/c (No. 14), 112 atoms in the conventional cell
Cell: a = 8.606 Å, b = 16.857 Å, c = 9.087 Å, β = 109.68 °
Na ×4 at 0.8043 0.5677 0.6805
Zn ×4 at 0.7969 0.2184 0.1233
Zn ×4 at 0.3649 0.3715 0.8749
B ×4 at 0.0113 0.6936 0.7735
B ×4 at 0.2044 0.9091 0.8495
B ×4 at 0.5702 0.2824 0.9697
B ×4 at 0.2930 0.4154 0.0682
B ×4 at 0.2841 0.1018 0.1272
H ×4 at 0.0357 0.7255 0.9043
H ×4 at 0.8689 0.7063 0.6997
H ×4 at 0.0933 0.7241 0.6982
H ×4 at 0.0554 0.6257 0.7987
H ×4 at 0.3261 0.9480 0.9115
H ×4 at 0.2410 0.8624 0.7592
H ×4 at 0.1701 0.8754 0.9579
H ×4 at 0.0803 0.9426 0.7722
H ×4 at 0.4304 0.2579 0.9065
H ×4 at 0.5948 0.3536 0.9580
H ×4 at 0.6006 0.2698 0.1101
H ×4 at 0.6558 0.2483 0.9066
H ×4 at 0.2291 0.3560 0.9863
H ×4 at 0.3735 0.3904 0.1954
H ×4 at 0.3892 0.4530 0.0178
H ×4 at 0.1801 0.4593 0.0586
H ×4 at 0.1680 0.0595 0.0655
H ×4 at 0.2287 0.1587 0.1832
H ×4 at 0.3872 0.0601 0.2277
H ×4 at 0.3566 0.1304 0.0477
Volume 310.3 Å³ per formula unit, formation energy -0.120 eV/atom